## Relaxed crystal structures (calculated, ±3 kJ/mol per atom)

### Ce
Space group P6_3/mmc (No. 194), 2 atoms in the conventional cell
Cell: a = 3.510 Å, c = 5.992 Å
Ce ×2; neighbours 18 Ce at 3.51–5.04 Å
Volume 32.0 Å³ per formula unit, formation energy 3 kJ/mol

---

### Na6Ca8Nb16Si15S21O144
Space group P1 (No. 1), 210 atoms in the conventional cell
Cell: a = 8.679 Å, b = 15.060 Å, c = 22.972 Å, α = 90.13 °, β = 90.07 °, γ = 90.10 °
Na: neighbours 5 to 6 O at 2.24–2.94 Å
Ca: neighbours 6 O at 2.12–2.51 Å
Nb: neighbours 6 O at 1.79–2.28 Å
Si: neighbours 4 O at 1.53–1.73 Å
S: neighbours 4 O at 1.43–1.56 Å
O: neighbours 0 to 1 Si at 1.53–1.73 Å, 0 to 1 Ca at 2.12–2.51 Å, 0 to 1 Na at 2.24–2.94 Å, 0 to 1 S at 1.43–1.56 Å, 0 to 1 Nb at 1.79–2.28 Å
Volume 3002.4 Å³ per formula unit, formation energy −48487 kJ/mol

---

### Na3MgSnP3O12
Space group Cc (No. 9), 240 atoms in the conventional cell
Cell: a = 15.257 Å, b = 8.799 Å, c = 21.636 Å, β = 90.34 °
Na ×4; neighbours 7 O at 2.27–3.05 Å
Na ×4; neighbours 6 O at 2.35–2.51 Å
Na ×4; neighbours 6 O at 2.37–2.52 Å
Na ×4; neighbours 8 O at 2.33–3.01 Å
Na ×4; neighbours 8 O at 2.37–2.94 Å
Na ×4; neighbours 8 O at 2.33–2.96 Å
Na ×4; neighbours 8 O at 2.32–2.89 Å
Na ×4; neighbours 9 O at 2.35–3.02 Å
Na ×4; neighbours 8 O at 2.37–2.91 Å
Mg ×4; neighbours 6 O at 1.94–2.12 Å
Mg ×4; neighbours 6 O at 1.93–2.13 Å
Mg ×4; neighbours 6 O at 1.96–2.13 Å
Sn ×4; neighbours 6 O at 1.98–2.08 Å
Sn ×4; neighbours 6 O at 1.98–2.08 Å
Sn ×4; neighbours 6 O at 1.99–2.07 Å
P ×4; neighbours 4 O at 1.51–1.57 Å
P ×4; neighbours 4 O at 1.48–1.57 Å
P ×4; neighbours 4 O at 1.50–1.58 Å
P ×4; neighbours 4 O at 1.50–1.58 Å
P ×4; neighbours 4 O at 1.50–1.58 Å
P ×4; neighbours 4 O at 1.48–1.56 Å
P ×4; neighbours 4 O at 1.50–1.57 Å
P ×4; neighbours 4 O at 1.49–1.57 Å
P ×4; neighbours 4 O at 1.50–1.56 Å
O ×4; neighbours 1 P at 1.51 Å, 1 Mg at 2.05 Å, 2 Na at 2.41–3.01 Å
O ×4; neighbours 1 P at 1.48 Å, 1 Mg at 1.94 Å, 1 Na at 2.94 Å
O ×4; neighbours 1 P at 1.50 Å, 1 Mg at 2.04 Å, 1 Na at 2.36 Å
O ×4; neighbours 1 P at 1.57 Å, 1 Sn at 2.03 Å, 1 Na at 2.40 Å
O ×4; neighbours 1 P at 1.57 Å, 1 Sn at 2.03 Å, 2 Na at 2.70–2.88 Å
O ×4; neighbours 1 P at 1.55 Å, 1 Sn at 1.98 Å, 1 Na at 2.74 Å
O ×4; neighbours 1 P at 1.50 Å, 1 Mg at 2.03 Å, 1 Na at 2.38 Å
O ×4; neighbours 1 P at 1.51 Å, 1 Mg at 2.04 Å, 2 Na at 2.40–2.87 Å
O ×4; neighbours 1 P at 1.48 Å, 1 Mg at 1.93 Å, 1 Na at 2.96 Å
O ×4; neighbours 1 P at 1.58 Å, 1 Sn at 2.05 Å, 2 Na at 2.65–2.80 Å
O ×4; neighbours 1 P at 1.56 Å, 1 Sn at 2.01 Å, 2 Na at 2.64–2.89 Å
O ×4; neighbours 1 P at 1.56 Å, 1 Sn at 1.98 Å, 1 Na at 3.05 Å
O ×4; neighbours 1 P at 1.50 Å, 1 Mg at 2.01 Å, 1 Na at 2.32 Å
O ×4; neighbours 1 P at 1.49 Å, 1 Mg at 1.96 Å, 2 Na at 2.91–3.02 Å
O ×4; neighbours 1 P at 1.50 Å, 1 Mg at 2.03 Å, 2 Na at 2.36–2.97 Å
O ×4; neighbours 1 P at 1.57 Å, 1 Sn at 2.03 Å, 2 Na at 2.47–3.01 Å
O ×4; neighbours 1 P at 1.56 Å, 1 Sn at 1.99 Å, 1 Na at 2.67 Å
O ×4; neighbours 1 P at 1.56 Å, 1 Sn at 2.02 Å, 1 Na at 2.65 Å
O ×4; neighbours 1 P at 1.51 Å, 1 Mg at 2.10 Å, 2 Na at 2.27–2.37 Å
O ×4; neighbours 1 P at 1.51 Å, 1 Mg at 2.07 Å, 2 Na at 2.35–2.37 Å
O ×4; neighbours 1 P at 1.53 Å, 1 Mg at 2.12 Å, 3 Na at 2.37–2.64 Å
O ×4; neighbours 1 P at 1.58 Å, 1 Sn at 2.08 Å, 3 Na at 2.46–2.69 Å
O ×4; neighbours 1 P at 1.56 Å, 1 Sn at 2.05 Å, 2 Na at 2.38–2.65 Å
O ×4; neighbours 1 P at 1.56 Å, 1 Sn at 2.03 Å, 2 Na at 2.31–2.54 Å
O ×4; neighbours 1 P at 1.53 Å, 1 Mg at 2.13 Å, 3 Na at 2.38–2.43 Å
O ×4; neighbours 1 P at 1.51 Å, 1 Mg at 2.08 Å, 2 Na at 2.33–2.42 Å
O ×4; neighbours 1 P at 1.51 Å, 1 Mg at 2.06 Å, 2 Na at 2.35–2.37 Å
O ×4; neighbours 1 P at 1.57 Å, 1 Sn at 2.08 Å, 3 Na at 2.45–2.56 Å
O ×4; neighbours 1 P at 1.56 Å, 1 Sn at 2.05 Å, 2 Na at 2.40–2.46 Å
O ×4; neighbours 1 P at 1.56 Å, 1 Sn at 2.04 Å, 2 Na at 2.46–2.48 Å
O ×4; neighbours 1 P at 1.50 Å, 1 Mg at 2.06 Å, 2 Na at 2.39–2.44 Å
O ×4; neighbours 1 P at 1.51 Å, 1 Mg at 2.08 Å, 2 Na at 2.33–2.37 Å
O ×4; neighbours 1 P at 1.52 Å, 1 Mg at 2.13 Å, 3 Na at 2.38–2.41 Å
O ×4; neighbours 1 P at 1.55 Å, 1 Sn at 2.05 Å, 2 Na at 2.46–2.49 Å
O ×4; neighbours 1 P at 1.56 Å, 1 Sn at 2.03 Å, 2 Na at 2.46–2.52 Å
O ×4; neighbours 1 P at 1.58 Å, 1 Sn at 2.07 Å, 3 Na at 2.42–2.57 Å
Volume 242.1 Å³ per formula unit, formation energy −4961 kJ/mol

---

## Relaxed crystal structure (±0.05 eV/atom)

### Ag3P
Space group I4/mmm (No. 139), 8 atoms in the conventional cell
Cell: a = 4.051 Å, c = 8.045 Å
Ag ×4 at 0.0000 0.5000 0.2500; neighbours 8 Ag at 2.85 Å, 4 P at 2.85 Å
Ag ×2 at 0.0000 0.0000 0.5000; neighbours 8 Ag at 2.85 Å, 4 P at 2.86 Å
P ×2 at 0.0000 0.0000 0.0000; neighbours 12 Ag at 2.85 Å
Volume 66.0 Å³ per formula unit, formation energy 0.202 eV/atom